Lowest-energy products of mixtures of solids, 0 K (calculated)

HoBr3 + PrBr3: no products of lower energy found

5 K2S + 6 Np2S5 -> 5 K2S3 + 4 Np3S5
Formation energies (kcal/mol): K2S -86.7; Np2S5 -251.8; K2S3 -111.4; Np3S5 -368.0.
ΔE = 5×(-111.4) + 4×(-368.0) − 5×(-86.7) − 6×(-251.8) ≈ -85 ± 20 kcal/mol

TbCl3 + Ag: no products of lower energy found

EuO + Rh: no products of lower energy found


AsBr3 + 3 Rb ⟶ As + 3 RbBr
Formation energies (kJ/mol): AsBr3 -186.5; Rb 0.0; As 0.0; RbBr -388.6.
ΔE = 1×(0.0) + 3×(-388.6) − 1×(-186.5) − 3×(0.0) ≈ -979 ± 13 kJ/mol

Na2Se + Sr ⟶ 2 Na + SrSe
Formation energies (kJ/mol): Na2Se -367; Sr 0; Na 0; SrSe -459.
ΔE = 2×(0) + 1×(-459) − 1×(-367) − 1×(0) = -92 ± 15 kJ/mol

Np2O5 + Er2O3: no products of lower energy found

BF3 + Ni: no products of lower energy found

4 USe3 + 9 Pr2Se3 ⟶ Pr10Se19 + 4 Pr2USe5
Formation energies (kJ/mol): USe3 -482.4; Pr2Se3 -1067.9; Pr10Se19 -5554.7; Pr2USe5 -1553.5.
ΔE = 1×(-5554.7) + 4×(-1553.5) − 4×(-482.4) − 9×(-1067.9) ≈ -228 ± 120 kJ/mol

Tl2Te3 + 3 Be ⟶ 2 Tl + 3 BeTe
Formation energies (kJ/mol): Tl2Te3 -81.2; Be 0.0; Tl 0.0; BeTe -107.8.
ΔE = 2×(0.0) + 3×(-107.8) − 1×(-81.2) − 3×(0.0) ≈ -242 ± 30 kJ/mol

K2Se + Sc: no products of lower energy found

XeF2 + PdF4: no products of lower energy found

Ce2S3 + Yb2S3 ⟶ 2 YbCeS3
Formation energies (kJ/mol): Ce2S3 -1189; Yb2S3 -986; YbCeS3 -1108.
ΔE = 2×(-1108) − 1×(-1189) − 1×(-986) = -41 ± 20 kJ/mol

CaF2 + Y: no products of lower energy found


H2Se + Zn ⟶ H2 + ZnSe   -1.86 ± 0.2 eV
CdSe + Sr ⟶ Cd + SrSe   -3.26 ± 0.12 eV
PtCl2 + PrCl3: no products of lower energy found
5 WF6 + 6 Nb ⟶ 5 W + 6 NbF5   -20.81 ± 0.8 eV
MnS + BeS: no products of lower energy found
BaBr2 + Ni: no products of lower energy found


ReO2 + 6 MnO ⟶ Re + 2 Mn3O4   -24 ± 30 kJ/mol
Ce2O3 + Zr: no products of lower energy found
KBr + BiBr3: no products of lower energy found
Al2Se3 + W: no products of lower energy found
SmN + Be3N2: no products of lower energy found
MnCl2 + 2 Li ⟶ Mn + 2 LiCl   -326 ± 10 kJ/mol


PdF4 + SbF5: no products of lower energy found
PdBr2 + ZnBr2: no products of lower energy found
Sb2S3 + Sm2S3: no products of lower energy found


Tb2S3 + Ru: no products of lower energy found
SrF2 + Bi: no products of lower energy found
WSe2 + HgSe: no products of lower energy found
WO2 + Re: no products of lower energy found
PdF2 + Co = Pd + CoF2   -313 ± 8 kJ/mol
FeBr2 + Ba = Fe + BaBr2   -513 ± 8 kJ/mol
VF5 + YF3: no products of lower energy found
CuF2 + Hg: no products of lower energy found